Ternary oxides from GeO2 and oxides of the alkali metals (calculated, ±3 kcal/mol)

element  reaction                   energy per formula unit of product (kcal/mol)
Li       Li2O + 2 GeO2 -> Li2Ge2O5  −26
Na       Na2O + 2 GeO2 -> Na2Ge2O5  −49
K        K2O + 2 GeO2 -> K2Ge2O5    −65
Rb       Rb2O + 2 GeO2 -> Rb2Ge2O5  −67


Ternary oxides from In2O3 and oxides of group 5 (±10 kJ/mol)

element,reaction,reaction energy per formula unit formed (kJ/mol),change in volume (%)
V,V2O5 + In2O3 → 2 InVO4,-24,4.8
Nb,Nb2O5 + In2O3 → 2 InNbO4,-33,-3.0
Ta,Ta2O5 + In2O3 → 2 InTaO4,-37,-2.6


Solid-state reactions, energies at 0 K

2 P2O5 + 3 PbO ⟶ Pb3P4O13   -546 ± 30 kJ/mol
3 BaO + 2 P2O5 ⟶ Ba3P4O13   -1131 ± 30 kJ/mol